Polymorphs of Sr2CuCO5 (computed, from a machine-learned potential, ±1.4 kcal/mol)

a) I4/m, 112.3 Å³ per formula unit, relative energy 0.0 kcal/mol; a = 7.773 Å, c = 14.867 Å
   Sr: 8 to 12 O at 2.48–3.35 Å
   Cu: 4 O at 1.95 Å
   C: 3 O at 1.28–1.30 Å
   O: 0 to 1 C at 1.28–1.30 Å, 4 Sr at 2.48–3.35 Å, 0 to 2 Cu at 1.95 Å

b) I-42m, 113.1 Å³ per formula unit, relative energy 2.3 kcal/mol; a = 5.486 Å, c = 15.028 Å
   Sr: 10 O at 2.54–3.37 Å
   Cu: 4 to 6 O at 1.92–2.41 Å
   C: 3 O at 1.28 Å
   O: 0 to 2 Cu at 1.92–2.41 Å, 4 Sr at 2.54–3.37 Å, 0 to 1 C at 1.28 Å

c) P1, 115.5 Å³ per formula unit, relative energy 4.5 kcal/mol; a = 3.885 Å, b = 3.885 Å, c = 7.652 Å, α = 90.4 °, β = 90.4 °, γ = 90.4 °
   Sr: 9 O at 2.49–3.33 Å
   Cu: 4 O at 1.94 Å
   C: 3 O at 1.28 Å
   O: 0 to 2 Cu at 1.94 Å, 2 to 4 Sr at 2.49–3.33 Å, 0 to 1 C at 1.28 Å

Polymorphs of Sr2CuCl2O2 (±7 meV/atom)

a) I4/mmm, 120.7 Å³ per formula unit, relative energy 0 meV/atom; a = 3.951 Å, c = 15.470 Å
   Sr (0.500, 0.500, 0.108): 4 O at 2.59 Å, 5 Cl at 3.03–3.23 Å
   Cu (0.500, 0.500, 0.500): 4 O at 1.98 Å, 2 Cl at 2.84 Å
   Cl (0.000, 0.000, 0.183): 1 Cu at 2.84 Å, 5 Sr at 3.03–3.23 Å
   O (0.000, 0.500, 0.500): 2 Cu at 1.98 Å, 4 Sr at 2.59 Å

b) Pm, 147.2 Å³ per formula unit, relative energy 402 meV/atom; a = 5.073 Å, b = 4.174 Å, c = 7.160 Å, β = 103.8 °
   Sr (0.086, 0.000, 0.381): 4 O at 2.34–2.55 Å, 3 Cl at 3.38–3.43 Å
   Sr (0.652, 0.500, 0.593): 4 O at 2.52–2.61 Å, 3 Cl at 3.01–3.71 Å
   Cu (0.502, 0.000, 0.125): 1 O at 1.84 Å, 3 Cl at 2.25–2.32 Å
   Cl (0.753, 0.000, 0.904): 1 Cu at 2.25 Å, 3 Sr at 3.01–3.43 Å
   Cl (0.297, 0.500, 0.076): 2 Cu at 2.32 Å, 3 Sr at 3.38–3.71 Å
   O (0.124, 0.500, 0.534): 4 Sr at 2.34–2.61 Å
   O (0.585, 0.000, 0.389): 1 Cu at 1.84 Å, 4 Sr at 2.52–2.55 Å